## Crystal structures of Li6NCl3 (computed, ±6 kJ/mol)

1) Cm, 153.9 Å³ per formula unit, energy above the lowest 35.4 kJ/mol
   Li: 0 to 3 N at 1.84–2.15 Å, 0 to 4 Cl at 2.24–2.75 Å
   N: 8 Li at 1.84–2.15 Å
   Cl: 4 to 6 Li at 2.24–2.75 Å

2) P-3m1, 139.3 Å³ per formula unit, energy above the lowest 0.0 kJ/mol
   Li: 0 to 3 N at 1.91–2.09 Å, 0 to 6 Cl at 2.49–2.54 Å
   N: 8 Li at 1.91–2.09 Å
   Cl: 6 Li at 2.49–2.54 Å